# Mixtures of solids and their lowest-energy products at 0 K (calculated)

Cs2Se + Tb ⟶ 2 Cs + TbSe
Formation energies (kcal/mol): Cs2Se -89.4; Tb 0.0; Cs 0.0; TbSe -94.8.
ΔE = 2×(0.0) + 1×(-94.8) − 1×(-89.4) − 1×(0.0) ≈ -5 ± 4 kcal/mol

PrF3 + Er ⟶ Pr + ErF3
Formation energies (kcal/mol): PrF3 -406; Er 0; Pr 0; ErF3 -408.
ΔE = 1×(0) + 1×(-408) − 1×(-406) − 1×(0) = -2 ± 2 kcal/mol

Tm2Te3 + Sn: no products of lower energy found

Gd2S3 + Dy2S3: no products of lower energy found

MgF2 + Gd: no products of lower energy found

3 CdF2 + 2 Tb ⟶ 3 Cd + 2 TbF3
Formation energies (kcal/mol): CdF2 -168.6; Tb 0.0; Cd 0.0; TbF3 -405.9.
ΔE = 3×(0.0) + 2×(-405.9) − 3×(-168.6) − 2×(0.0) ≈ -306 ± 5 kcal/mol

# Reactions of solids, 0 K

3 Cs2Se + 2 ScF3 → 6 CsF + Sc2Se3   35 ± 12 kcal/mol
3 Ag2Te + Y2O3 → 3 Ag2O + Y2Te3   264 ± 10 kcal/mol
2 LiCl + MgSe → Li2Se + MgCl2   12 ± 4 kcal/mol
2 CaSe + HfI4 → 2 CaI2 + HfSe2   -31 ± 6 kcal/mol
4 AlF3 + 3 ZrSe2 → 2 Al2Se3 + 3 ZrF4   145 ± 17 kcal/mol
2 BaS + HfF4 → 2 BaF2 + HfS2   -13 ± 5 kcal/mol
4 AlCl3 + 3 ZrBr4 → 4 AlBr3 + 3 ZrCl4   -5 ± 5 kcal/mol
2 LiBr + ZnO → Li2O + ZnBr2   29 ± 2 kcal/mol

# Crystal structures of CsSi (±1.3 kJ/mol)

a) I4_1/acd, 71.3 Å³ per formula unit, energy above the lowest 1.7 kJ/mol; a = 11.194 Å, c = 18.214 Å; origin choice 2
   Cs (0.750, 0.393, 0.500): 8 Si at 3.69–3.94 Å, 12 Cs at 3.80–6.09 Å
   Cs (0.619, 0.869, 0.125): 6 Si at 3.74–3.88 Å, 11 Cs at 3.77–6.04 Å
   Si (0.557, 0.658, 0.422): 3 Si at 2.42 Å, 7 Cs at 3.69–3.94 Å
b) P-43n, 74.4 Å³ per formula unit, energy above the lowest 0.0 kJ/mol; a = 13.355 Å
   Cs (0.065, 0.336, 0.143): 6 Si at 3.55–3.86 Å, 10 Cs at 3.85–5.82 Å
   Cs (0.832, 0.832, 0.832): 6 Si at 3.67–3.87 Å, 9 Cs at 3.85–4.92 Å
   Si (0.560, 0.931, 0.813): 3 Si at 2.41–2.44 Å, 6 Cs at 3.55–3.87 Å
   Si (0.064, 0.064, 0.064): 3 Si at 2.42 Å, 6 Cs at 3.67–3.78 Å

# Crystal structures of CsMg14Si (±2 kcal/mol)

a) Cm, 405.4 Å³ per formula unit, energy above the lowest 0.0 kcal/mol; a = 10.490 Å, b = 6.492 Å, c = 12.178 Å, β = 102.2 °
   Cs: 17 Mg at 3.61–4.76 Å, 2 Si at 3.62 Å
   Mg: 5 to 12 Mg at 3.03–3.45 Å, 0 to 1 Si at 2.67–2.74 Å, 0 to 3 Cs at 3.61–4.76 Å
   Si: 6 Mg at 2.67–2.74 Å, 2 Cs at 3.62 Å
b) P-6m2, 389.5 Å³ per formula unit, energy above the lowest 45.2 kcal/mol; a = 6.463 Å, c = 10.769 Å
   Cs: 18 Mg at 3.23–4.55 Å
   Mg: 6 to 12 Mg at 3.05–3.36 Å, 0 to 3 Cs at 3.23–4.55 Å, 0 to 1 Si at 3.02 Å
   Si: 6 Mg at 3.02 Å

# Crystal structures of CsMg6SiO8 (±10 kJ/mol)

A) Pm, 201.8 Å³ per formula unit, energy above the lowest 0.2 kJ/mol; a = 4.163 Å, b = 7.260 Å, c = 6.677 Å, β = 90.4 °
   Cs: 10 O at 2.75–4.02 Å
   Mg: 5 O at 1.95–2.15 Å
   Si: 4 O at 1.66–1.91 Å
   O: 0 to 1 Si at 1.66–1.91 Å, 2 to 5 Mg at 1.95–2.15 Å, 0 to 2 Cs at 2.75–4.02 Å

B) P1, 225.6 Å³ per formula unit, energy above the lowest 23.4 kJ/mol; a = 5.514 Å, b = 5.922 Å, c = 6.929 Å, α = 89.8 °, β = 89.2 °, γ = 85.8 °
   Cs: 11 O at 2.72–3.92 Å, 1 Si at 3.29 Å
   Mg: 4 O at 1.91–2.26 Å
   Si: 4 O at 1.62–1.69 Å, 1 Cs at 3.29 Å
   O: 0 to 1 Si at 1.62–1.69 Å, 2 to 4 Mg at 1.91–2.26 Å, 1 to 2 Cs at 2.72–3.92 Å

C) P1, 201.3 Å³ per formula unit, energy above the lowest 0.0 kJ/mol; a = 4.160 Å, b = 6.673 Å, c = 7.251 Å, α = 91.2 °, β = 90.0 °, γ = 90.4 °
   Cs: 11 O at 2.76–4.06 Å
   Mg: 5 O at 1.94–2.15 Å
   Si: 4 O at 1.66–1.93 Å
   O: 0 to 1 Si at 1.66–1.93 Å, 2 to 5 Mg at 1.94–2.15 Å, 0 to 2 Cs at 2.76–4.06 Å

# Relaxed crystal structures (±0.05 eV/atom)

### Cs2MgSn3Se8
Space group P2_12_12_1 (No. 19), 56 atoms in the conventional cell
Cell: a = 7.874 Å, b = 12.605 Å, c = 18.339 Å
Cs ×4 at 0.2510 0.1254 0.0525; neighbours 9 Se at 3.64–4.02 Å
Cs ×4 at 0.7448 0.3149 0.3453; neighbours 11 Se at 3.64–4.48 Å
Mg ×4 at 0.4817 0.0029 0.3464; neighbours 4 Se at 2.55–2.58 Å
Sn ×4 at 0.2618 0.5561 0.3206; neighbours 4 Se at 2.46–2.57 Å
Sn ×4 at 0.2330 0.4287 0.4847; neighbours 4 Se at 2.47–2.55 Å
Sn ×4 at 0.0050 0.4819 0.1524; neighbours 4 Se at 2.47–2.58 Å
Se ×4 at 0.4722 0.1227 0.2333; neighbours 1 Sn at 2.46 Å, 1 Mg at 2.57 Å, 3 Cs at 3.74–4.48 Å
Se ×4 at 0.4645 0.1275 0.4575; neighbours 1 Sn at 2.47 Å, 1 Mg at 2.58 Å, 3 Cs at 3.83–4.08 Å
Se ×4 at 0.2675 0.3748 0.1564; neighbours 1 Sn at 2.47 Å, 1 Mg at 2.55 Å, 1 Cs at 3.68 Å
Se ×4 at 0.2537 0.1364 0.8504; neighbours 1 Sn at 2.48 Å, 1 Mg at 2.55 Å, 2 Cs at 3.64–3.71 Å
Se ×4 at 0.2547 0.3590 0.3543; neighbours 2 Sn at 2.55 Å, 2 Cs at 3.90–4.06 Å
Se ×4 at 0.2386 0.6253 0.4519; neighbours 2 Sn at 2.55–2.57 Å, 3 Cs at 3.64–4.02 Å
Se ×4 at 0.0145 0.1111 0.2390; neighbours 2 Sn at 2.53–2.58 Å, 3 Cs at 3.86–4.46 Å
Se ×4 at 0.0112 0.1170 0.4528; neighbours 2 Sn at 2.54–2.58 Å, 3 Cs at 3.81–4.22 Å
Volume 455.1 Å³ per formula unit, formation energy -0.900 eV/atom

### Ti2MoPd
Space group Fm-3m (No. 225), 16 atoms in the conventional cell
Cell: a = 6.255 Å
Ti ×8 at 0.2500 0.2500 0.2500; neighbours 4 Pd at 2.71 Å, 4 Mo at 2.71 Å, 6 Ti at 3.13 Å
Mo ×4 at 0.5000 0.0000 0.5000; neighbours 8 Ti at 2.71 Å, 6 Pd at 3.13 Å
Pd ×4 at 0.0000 0.5000 0.0000; neighbours 8 Ti at 2.71 Å, 6 Mo at 3.13 Å
Volume 61.2 Å³ per formula unit, formation energy -0.374 eV/atom

# Crystal structures of CsSn (±7 meV/atom)

a) I4_1/acd, 87.5 Å³ per formula unit, relative energy 0 meV/atom
   Cs: 6 Sn at 3.92–4.07 Å, 9 Cs at 4.00–5.83 Å
   Cs: 8 Sn at 3.99–4.01 Å, 10 Cs at 4.08–5.97 Å
   Sn: 3 Sn at 2.94 Å, 7 Cs at 3.92–4.07 Å

b) P-43n, 92.4 Å³ per formula unit, relative energy 8 meV/atom
   Cs: 6 Sn at 3.83–4.03 Å, 9 Cs at 4.13–5.27 Å
   Cs: 6 Sn at 3.94–4.02 Å, 9 Cs at 4.13–5.27 Å
   Sn: 3 Sn at 2.92–2.96 Å, 6 Cs at 3.83–4.03 Å
   Sn: 3 Sn at 2.93 Å, 6 Cs at 3.91–3.94 Å

# Crystal structures of CsSnF3

1) P2_1/c, 107.1 Å³ per formula unit, relative energy 0 meV/atom
   Cs: 10 F at 2.96–3.66 Å
   Sn: 4 F at 2.03–2.30 Å
   F: 1 Sn at 2.03 Å, 4 Cs at 3.06–3.41 Å
   F: 2 Sn at 2.24–2.30 Å, 3 Cs at 3.00–3.66 Å
   F: 1 Sn at 2.03 Å, 3 Cs at 2.96–3.05 Å

2) P2_1/c, 108.3 Å³ per formula unit, relative energy 0 meV/atom
   Cs: 10 F at 2.96–3.69 Å
   Sn: 4 F at 2.03–2.77 Å
   F: 1 Sn at 2.03 Å, 4 Cs at 3.05–3.69 Å
   F: 2 Sn at 2.07–2.77 Å, 3 Cs at 3.06–3.42 Å
   F: 1 Sn at 2.03 Å, 3 Cs at 2.96–3.06 Å

3) P1, 109.7 Å³ per formula unit, relative energy 33 meV/atom
   Cs: 9 F at 3.01–3.85 Å
   Sn: 5 F at 2.03–2.53 Å
   F: 2 Sn at 2.25–2.27 Å, 3 Cs at 3.01–3.85 Å
   F: 1 Sn at 2.03 Å, 4 Cs at 3.12–3.29 Å
   F: 2 Sn at 2.10–2.53 Å, 2 Cs at 3.04–3.06 Å

4) R3c, 112.0 Å³ per formula unit, relative energy 27 meV/atom
   Cs: 9 F at 3.00–3.66 Å
   Sn: 3 F at 2.05 Å
   F: 1 Sn at 2.05 Å, 3 Cs at 3.00–3.66 Å